Relaxed crystal structures (computed, machine-learned potential, ±3 kJ/mol per atom)

### Ba3CuP2Br3O7
Space group P1 (No. 1), 32 atoms in the conventional cell
Cell: a = 6.656 Å, b = 10.338 Å, c = 10.407 Å, α = 61.55 °, β = 89.81 °, γ = 89.86 °
Ba ×1 at 0.2602 0.6037 0.0752; neighbours 7 O at 2.55–3.46 Å, 4 Br at 3.25–3.66 Å
Ba ×1 at 0.2464 0.0630 0.3354; neighbours 5 O at 2.72–2.76 Å, 4 Br at 3.31–3.66 Å
Ba ×1 at 0.7521 0.6491 0.3901; neighbours 6 O at 2.57–3.53 Å, 4 Br at 3.35–3.67 Å
Ba ×1 at 0.2501 0.3374 0.6161; neighbours 6 O at 2.64–3.32 Å, 4 Br at 3.33–3.69 Å
Ba ×1 at 0.7392 0.9666 0.6460; neighbours 6 O at 2.67–3.08 Å, 5 Br at 3.31–4.21 Å
Ba ×1 at 0.7932 0.3648 0.9808; neighbours 6 O at 2.50–3.55 Å, 4 Br at 3.23–3.74 Å
Cu ×1 at 0.7495 0.9996 1.0000; neighbours 3 Br at 2.37–2.39 Å
Cu ×1 at 0.2572 0.9877 0.0084; neighbours 3 Br at 2.36 Å
P ×1 at 0.9574 0.3284 0.3274; neighbours 4 O at 1.52–1.59 Å
P ×1 at 0.5041 0.3396 0.3355; neighbours 3 O at 1.56–1.67 Å
P ×1 at 0.0753 0.6902 0.6322; neighbours 3 O at 1.51–1.59 Å, 1 P at 2.22 Å
P ×1 at 0.4074 0.6877 0.6475; neighbours 3 O at 1.50–1.61 Å, 1 P at 2.22 Å
Br ×1 at 0.7436 0.0222 0.2184; neighbours 1 Cu at 2.39 Å, 5 Ba at 3.23–4.21 Å
Br ×1 at 0.7539 0.7570 0.0314; neighbours 1 Cu at 2.37 Å, 4 Ba at 3.35–3.66 Å
Br ×1 at 0.2562 0.7914 0.2517; neighbours 1 Cu at 2.37 Å, 4 Ba at 3.25–3.67 Å
Br ×1 at 0.7576 0.2120 0.7651; neighbours 1 Cu at 2.38 Å, 4 Ba at 3.31–3.69 Å
Br ×1 at 0.2738 0.2307 0.9726; neighbours 1 Cu at 2.36 Å, 4 Ba at 3.32–3.74 Å
Br ×1 at 0.2431 0.9649 0.7932; neighbours 1 Cu at 2.36 Å, 4 Ba at 3.39–3.69 Å
O ×1 at 0.0705 0.3372 0.1961; neighbours 1 P at 1.52 Å, 3 Ba at 2.73–2.82 Å
O ×1 at 0.7336 0.3485 0.2671; neighbours 2 P at 1.59–1.67 Å, 1 Ba at 2.93 Å
O ×1 at 0.4897 0.1800 0.4659; neighbours 1 P at 1.56 Å, 3 Ba at 2.68–3.17 Å
O ×1 at 0.9835 0.1782 0.4609; neighbours 1 P at 1.52 Å, 3 Ba at 2.67–3.32 Å
O ×1 at 0.5174 0.4460 0.4027; neighbours 1 P at 1.56 Å, 3 Ba at 2.57–3.46 Å
O ×1 at 0.0091 0.4529 0.3607; neighbours 1 P at 1.52 Å, 3 Ba at 2.78–3.10 Å
O ×1 at 0.4803 0.5621 0.6259; neighbours 1 P at 1.50 Å, 2 Ba at 2.82 Å
O ×1 at 0.0165 0.5587 0.6148; neighbours 1 P at 1.51 Å, 2 Ba at 2.72–2.76 Å
O ×1 at 0.4747 0.8401 0.5367; neighbours 1 P at 1.51 Å, 3 Ba at 2.72–3.53 Å
O ×1 at 0.0032 0.8374 0.5134; neighbours 1 P at 1.51 Å, 3 Ba at 2.72–3.26 Å
O ×1 at 0.9740 0.6880 0.7723; neighbours 1 O at 1.47 Å, 1 P at 1.59 Å, 3 Ba at 2.98–3.43 Å
O ×1 at 0.4880 0.6823 0.7951; neighbours 1 O at 1.46 Å, 1 P at 1.61 Å, 3 Ba at 3.03–3.55 Å
O ×1 at 0.0659 0.5559 0.8917; neighbours 1 O at 1.47 Å, 2 Ba at 2.51–2.55 Å
O ×1 at 0.4990 0.5347 0.9205; neighbours 1 O at 1.46 Å, 2 Ba at 2.50–2.59 Å
Volume 314.8 Å³ per formula unit, formation energy -3604 kJ/mol

---

### Ba2CuV2BrO8
Space group Pnma (No. 62), 56 atoms in the conventional cell
Cell: a = 14.944 Å, b = 6.037 Å, c = 9.665 Å
Ba ×4 at 0.0336 0.7500 0.1544; neighbours 10 O at 2.67–3.51 Å, 1 Br at 3.27 Å
Ba ×4 at 0.2507 0.7500 0.4867; neighbours 9 O at 2.85–3.58 Å, 3 Br at 3.31–3.38 Å
V ×4 at 0.1327 0.2500 0.3109; neighbours 4 O at 1.65–1.75 Å
V ×4 at 0.3704 0.2500 0.3152; neighbours 4 O at 1.67–1.83 Å
Cu ×4 at 0.0000 0.0000 0.5000; neighbours 4 O at 1.82–1.88 Å
Br ×4 at 0.2480 0.2500 0.6443; neighbours 4 Ba at 3.27–3.38 Å
O ×4 at 0.0918 0.2500 0.1524; neighbours 1 V at 1.65 Å, 4 Ba at 2.85–3.51 Å
O ×8 at 0.1014 0.0004 0.3851; neighbours 1 V at 1.73 Å, 1 Cu at 1.88 Å, 2 Ba at 2.87 Å
O ×8 at 0.3992 0.4755 0.4082; neighbours 1 V at 1.69 Å, 3 Ba at 2.67–2.92 Å
O ×4 at 0.2489 0.2500 0.2877; neighbours 2 V at 1.75–1.83 Å, 3 Ba at 2.91–3.58 Å
O ×4 at 0.0833 0.7500 0.6575; neighbours 1 V at 1.67 Å, 1 Ba at 3.00 Å
O ×4 at 0.0386 0.2500 0.5861; neighbours 2 Cu at 1.82 Å, 1 Ba at 2.73 Å
Volume 218.0 Å³ per formula unit, formation energy -3257 kJ/mol

---

### Ba2CuS2Br2
Space group I4/mmm (No. 139), 14 atoms in the conventional cell
Cell: a = 4.651 Å, c = 17.312 Å
Ba ×4 at 0.5000 0.5000 0.8776; neighbours 4 S at 3.15 Å, 5 Br at 3.34–3.46 Å
Cu ×2 at 0.0000 0.0000 0.0000; neighbours 4 S at 2.33 Å
S ×4 at 0.5000 0.0000 0.0000; neighbours 2 Cu at 2.33 Å, 4 Ba at 3.15 Å
Br ×4 at 0.5000 0.5000 0.6845; neighbours 5 Ba at 3.34–3.46 Å
Volume 187.2 Å³ per formula unit, formation energy -1274 kJ/mol

---

Relaxed crystal structures (±1.2 kcal/mol per atom)

### Ba2IBrF2
Space group P4mm (No. 99), 6 atoms in the conventional cell
Cell: a = 4.517 Å, c = 7.844 Å
Ba ×1 at 0.5000 0.5000 0.8305; neighbours 4 F at 2.64 Å, 4 I at 3.53 Å, 2 Br at 3.89–3.95 Å
Ba ×1 at 0.0000 0.0000 0.1875; neighbours 4 F at 2.68 Å, 4 Br at 3.39 Å, 2 I at 3.55–4.29 Å
I ×1 at 0.0000 0.0000 0.6400; neighbours 6 Ba at 3.53–4.29 Å
Br ×1 at 0.5000 0.5000 0.3342; neighbours 6 Ba at 3.39–3.95 Å
F ×2 at 0.5000 0.0000 0.0039; neighbours 4 Ba at 2.64–2.68 Å
Volume 160.0 Å³ per formula unit, formation energy -460 kcal/mol
Same arrangement of atoms: La2BrClO2

---

### Ba4PbGe2S8Br2
Space group Pmn2_1 (No. 31), 34 atoms in the conventional cell
Cell: a = 9.225 Å, b = 11.892 Å, c = 8.712 Å
Ba ×4 at 0.7591 0.9214 0.8933; neighbours 7 S at 3.20–4.04 Å, 2 Br at 3.28–3.37 Å
Ba ×4 at 0.2418 0.4225 0.5962; neighbours 7 S at 3.22–3.67 Å, 2 Br at 3.31–3.36 Å
Ge ×2 at 0.5000 0.8522 0.1938; neighbours 4 S at 2.20 Å
Ge ×2 at 0.5000 0.3414 0.3016; neighbours 4 S at 2.18–2.28 Å
Pb ×2 at 0.5000 0.7301 0.5404; neighbours 5 S at 2.77–3.04 Å, 1 Br at 3.07 Å
S ×4 at 0.8033 0.1911 0.8257; neighbours 1 Ge at 2.21 Å, 1 Pb at 2.77 Å, 3 Ba at 3.29–4.04 Å
S ×4 at 0.2142 0.6845 0.7032; neighbours 1 Ge at 2.18 Å, 1 Pb at 3.04 Å, 3 Ba at 3.26–3.67 Å
S ×2 at 0.0000 0.7520 0.0203; neighbours 1 Ge at 2.21 Å, 4 Ba at 3.20–3.23 Å
S ×2 at 0.0000 0.2461 0.4802; neighbours 1 Ge at 2.20 Å, 4 Ba at 3.20–3.22 Å
S ×2 at 0.0000 0.9687 0.6302; neighbours 1 Ge at 2.20 Å, 4 Ba at 3.24–3.42 Å
S ×2 at 0.0000 0.4718 0.8602; neighbours 1 Ge at 2.28 Å, 1 Pb at 2.87 Å, 4 Ba at 3.26–3.39 Å
Br ×2 at 0.5000 0.9757 0.6472; neighbours 1 Pb at 3.07 Å, 4 Ba at 3.28–3.37 Å
Br ×2 at 0.5000 0.4608 0.8551; neighbours 4 Ba at 3.31–3.36 Å
Volume 477.9 Å³ per formula unit, formation energy -634 kcal/mol

---

### Ba4SnGe2S8Br2
Space group Pmn2_1 (No. 31), 34 atoms in the conventional cell
Cell: a = 9.165 Å, b = 11.848 Å, c = 8.766 Å
Ba ×4 at 0.7421 0.0792 0.8900; neighbours 6 S at 3.19–3.42 Å, 2 Br at 3.27–3.37 Å
Ba ×4 at 0.2566 0.5748 0.5960; neighbours 7 S at 3.22–3.70 Å, 2 Br at 3.31–3.36 Å
Sn ×2 at 0.5000 0.7305 0.0295; neighbours 5 S at 2.65–3.06 Å, 1 Br at 3.05 Å
Ge ×2 at 0.5000 0.8507 0.6940; neighbours 4 S at 2.19–2.21 Å
Ge ×2 at 0.5000 0.3407 0.7996; neighbours 4 S at 2.18–2.29 Å
S ×4 at 0.6948 0.8064 0.8306; neighbours 1 Ge at 2.21 Å, 1 Sn at 2.65 Å, 2 Ba at 3.30–3.46 Å
S ×4 at 0.2837 0.3145 0.7031; neighbours 1 Ge at 2.18 Å, 1 Sn at 3.06 Å, 3 Ba at 3.23–3.70 Å
S ×2 at 0.5000 0.0301 0.6297; neighbours 1 Ge at 2.20 Å, 4 Ba at 3.24–3.42 Å
S ×2 at 0.5000 0.5292 0.8601; neighbours 1 Ge at 2.29 Å, 1 Sn at 2.81 Å, 4 Ba at 3.26–3.37 Å
S ×2 at 0.0000 0.2478 0.9827; neighbours 1 Ge at 2.19 Å, 4 Ba at 3.20–3.22 Å
S ×2 at 0.0000 0.7523 0.5185; neighbours 1 Ge at 2.21 Å, 4 Ba at 3.19–3.23 Å
Br ×2 at 0.5000 0.9741 0.1429; neighbours 1 Sn at 3.05 Å, 4 Ba at 3.27–3.37 Å
Br ×2 at 0.5000 0.4569 0.3582; neighbours 4 Ba at 3.31–3.36 Å
Volume 476.0 Å³ per formula unit, formation energy -634 kcal/mol

---

### Ba2HBr2
Space group C2/m (No. 12), 10 atoms in the conventional cell
Cell: a = 16.990 Å, b = 4.148 Å, c = 4.544 Å, β = 105.29 °
Ba ×4 at 0.6110 0.5000 0.1128; neighbours 2 H at 2.76 Å, 5 Br at 3.29–3.39 Å
H ×2 at 0.0000 0.5000 0.0000; neighbours 4 Ba at 2.76 Å
Br ×4 at 0.8180 0.5000 0.3172; neighbours 5 Ba at 3.29–3.39 Å
Volume 154.5 Å³ per formula unit, formation energy -184 kcal/mol